Mixtures of solids and their lowest-energy products at 0 K (calculated, from a machine-learned potential)

PmCl3 + Zn: no products of lower energy found

InBr3 + Ir: no products of lower energy found

PdTe2 + SnTe: no products of lower energy found

5 WCl6 + 6 Pa -> 2 W + 6 PaCl4 + 3 WCl2
Formation energies (kcal/mol): WCl6 -146.51; Pa 0.00; W 0.00; PaCl4 -255.92; WCl2 -58.24.
ΔE = 2×(0.00) + 6×(-255.92) + 3×(-58.24) − 5×(-146.51) − 6×(0.00) ≈ -978 ± 18 kcal/mol

3 NbF5 + 5 Tb -> 3 Nb + 5 TbF3
Formation energies (kcal/mol): NbF5 -437.4; Tb 0.0; Nb 0.0; TbF3 -405.9.
ΔE = 3×(0.0) + 5×(-405.9) − 3×(-437.4) − 5×(0.0) ≈ -717 ± 10 kcal/mol

TaCl5 + SiCl4: no products of lower energy found

3 MnO + 2 Pr -> 3 Mn + Pr2O3
Formation energies (kcal/mol): MnO -94.2; Pr 0.0; Mn 0.0; Pr2O3 -429.7.
ΔE = 3×(0.0) + 1×(-429.7) − 3×(-94.2) − 2×(0.0) ≈ -147 ± 4 kcal/mol

Tl2O + PbO: no products of lower energy found

CrI3 + ZnI2: no products of lower energy found

2 LiI + Eu -> 2 Li + EuI2
Formation energies (kcal/mol): LiI -65; Eu 0; Li 0; EuI2 -133.
ΔE = 2×(0) + 1×(-133) − 2×(-65) − 1×(0) = -3 ± 2 kcal/mol

CsI + Ga: no products of lower energy found
WTe2 + Pd = W + PdTe2   -15 ± 4 kcal/mol
WO3 + 3 Mn = W + 3 MnO   -79 ± 3 kcal/mol
NaI + Sm: no products of lower energy found